Relaxed crystal structure (computed, machine-learned potential, ±1.2 kcal/mol per atom)

### FeH6PN2O4
Space group Pnma (No. 62), 56 atoms in the conventional cell
Cell: a = 10.136 Å, b = 6.349 Å, c = 7.498 Å
Fe ×4; neighbours 4 O at 1.96–2.01 Å, 2 N at 2.15 Å
P ×4; neighbours 4 O at 1.53 Å
H ×8; neighbours 1 N at 1.02 Å
H ×4; neighbours 1 N at 1.02 Å
H ×8; neighbours 1 N at 1.02 Å
H ×4; neighbours 1 N at 1.02 Å
N ×4; neighbours 3 H at 1.02 Å, 1 Fe at 2.15 Å
N ×4; neighbours 3 H at 1.02 Å, 1 Fe at 2.16 Å
O ×8; neighbours 1 P at 1.53 Å, 1 Fe at 1.96 Å
O ×4; neighbours 1 P at 1.53 Å, 1 Fe at 1.97 Å
O ×4; neighbours 1 P at 1.54 Å, 1 Fe at 2.01 Å
Volume 120.6 Å³ per formula unit, formation energy −386 kcal/mol

Relaxed crystal structures (±0.05 eV per atom)

Fe4H4P3NO12
Space group P2_1/c (No. 14), 96 atoms in the conventional cell
Cell: a = 6.242 Å, b = 9.712 Å, c = 17.647 Å, β = 110.56 °
Fe ×4 at 0.5900 0.0398 0.5932; neighbours 5 O at 1.98–2.16 Å
Fe ×4 at 0.6463 0.4836 0.6402; neighbours 6 O at 2.00–2.46 Å
Fe ×4 at 0.4508 0.7541 0.7040; neighbours 6 O at 2.04–2.42 Å
Fe ×4 at 0.0487 0.2458 0.2964; neighbours 6 O at 2.04–2.48 Å
P ×4 at 0.8423 0.5462 0.8346; neighbours 4 O at 1.51–1.59 Å
P ×4 at 0.7754 0.9614 0.7822; neighbours 4 O at 1.53–1.57 Å
P ×4 at 0.5326 0.7114 0.5376; neighbours 4 O at 1.50–1.56 Å
H ×4 at 0.8675 0.7186 0.9516; neighbours 1 N at 1.03 Å
H ×4 at 0.0896 0.8050 0.0208; neighbours 1 N at 1.03 Å
H ×4 at 0.8367 0.8811 0.9718; neighbours 1 N at 1.02 Å
H ×4 at 0.9911 0.1631 0.0787; neighbours 1 N at 1.02 Å
N ×4 at 0.9524 0.8109 0.9673; neighbours 4 H at 1.02 Å
O ×4 at 0.1715 0.6115 0.1804; neighbours 1 P at 1.55 Å, 2 Fe at 2.04–2.10 Å
O ×4 at 0.7736 0.1184 0.7760; neighbours 1 P at 1.53 Å, 2 Fe at 2.04–2.09 Å
O ×4 at 0.6877 0.5873 0.8807; neighbours 1 P at 1.52 Å, 1 Fe at 2.00 Å
O ×4 at 0.9155 0.4078 0.1211; neighbours 1 P at 1.51 Å, 1 Fe at 1.98 Å
O ×4 at 0.6920 0.8990 0.6947; neighbours 1 P at 1.57 Å, 3 Fe at 2.11–2.16 Å
O ×4 at 0.7520 0.6192 0.7487; neighbours 1 P at 1.59 Å, 3 Fe at 2.14–2.22 Å
O ×4 at 0.5472 0.3610 0.5429; neighbours 1 P at 1.50 Å, 1 Fe at 2.00 Å
O ×4 at 0.3799 0.6766 0.5883; neighbours 1 P at 1.56 Å, 2 Fe at 2.07–2.46 Å
O ×4 at 0.2277 0.3408 0.4072; neighbours 1 P at 1.56 Å, 2 Fe at 2.10–2.17 Å
O ×4 at 0.6042 0.9061 0.8189; neighbours 1 P at 1.53 Å, 2 Fe at 2.08–2.42 Å
O ×4 at 0.9837 0.0957 0.1766; neighbours 1 P at 1.53 Å, 2 Fe at 2.12–2.48 Å
O ×4 at 0.5358 0.8667 0.5220; neighbours 1 P at 1.53 Å, 2 Fe at 2.05–2.11 Å
Volume 250.4 Å³ per formula unit, formation energy -43.68 eV per formula unit

---

Fe2H4P2NO8
Space group C2/c (No. 15), 272 atoms in the conventional cell
Cell: a = 19.922 Å, b = 15.527 Å, c = 10.358 Å, β = 120.07 °
Fe ×8 at 0.5754 0.5607 0.5920; neighbours 6 O at 2.04–2.29 Å
Fe ×8 at 0.1699 0.1748 0.9040; neighbours 6 O at 2.04–2.54 Å
Fe ×4 at 0.0000 0.2918 0.7500; neighbours 6 O at 2.02–2.16 Å
Fe ×4 at 0.0000 0.1893 0.2500; neighbours 6 O at 2.05–2.17 Å
Fe ×8 at 0.7544 0.4463 0.7486; neighbours 6 O at 1.99–2.28 Å
P ×8 at 0.6442 0.5388 0.4200; neighbours 4 O at 1.50–1.60 Å
P ×8 at 0.0873 0.1587 0.0492; neighbours 4 O at 1.51–1.56 Å
P ×8 at 0.1692 0.4126 0.9715; neighbours 4 O at 1.50–1.61 Å
P ×8 at 0.1005 0.2760 0.5872; neighbours 4 O at 1.50–1.63 Å
H ×8 at 0.1903 0.2617 0.3186; neighbours 1 N at 1.02 Å
H ×8 at 0.2257 0.3478 0.2782; neighbours 1 N at 1.02 Å
H ×8 at 0.2621 0.3691 0.5141; neighbours 1 O at 1.00 Å
H ×8 at 0.7755 0.7059 0.2472; neighbours 1 O at 0.97 Å
H ×8 at 0.9083 0.6535 0.8222; neighbours 1 N at 1.02 Å
H ×8 at 0.0539 0.4069 0.9512; neighbours 1 O at 0.96 Å
H ×8 at 0.8937 0.6572 0.6514; neighbours 1 N at 1.05 Å
H ×8 at 0.8615 0.5669 0.7044; neighbours 1 N at 1.04 Å
N ×8 at 0.2031 0.3255 0.3411; neighbours 2 H at 1.02 Å, 1 N at 1.44 Å
N ×8 at 0.8708 0.6330 0.7158; neighbours 3 H at 1.02–1.05 Å, 1 N at 1.44 Å
O ×8 at 0.6770 0.5290 0.5883; neighbours 1 P at 1.53 Å, 2 Fe at 2.05–2.10 Å
O ×8 at 0.0705 0.0885 0.3701; neighbours 1 P at 1.50 Å, 2 Fe at 2.05–2.29 Å
O ×8 at 0.6349 0.4563 0.3323; neighbours 1 P at 1.53 Å, 2 Fe at 2.16 Å
O ×8 at 0.7060 0.5927 0.3982; neighbours 1 H at 1.00 Å, 1 P at 1.60 Å, 1 Fe at 2.28 Å
O ×8 at 0.6761 0.6449 0.1160; neighbours 1 P at 1.56 Å, 2 Fe at 2.04–2.19 Å
O ×8 at 0.0681 0.2021 0.8995; neighbours 1 P at 1.55 Å, 2 Fe at 2.02–2.05 Å
O ×8 at 0.0426 0.0727 0.0153; neighbours 1 P at 1.55 Å, 2 Fe at 2.04–2.20 Å
O ×8 at 0.0704 0.2148 0.1481; neighbours 1 P at 1.51 Å, 1 Fe at 2.17 Å
O ×8 at 0.2125 0.3260 0.0067; neighbours 1 P at 1.54 Å, 2 Fe at 2.04–2.54 Å
O ×8 at 0.1846 0.4598 0.1113; neighbours 1 P at 1.51 Å, 1 Fe at 1.99 Å
O ×8 at 0.0777 0.3914 0.8931; neighbours 1 H at 0.96 Å, 1 P at 1.61 Å, 1 Fe at 2.16 Å
O ×8 at 0.1797 0.4647 0.8605; neighbours 1 P at 1.50 Å, 1 Fe at 2.14 Å
O ×8 at 0.1186 0.1886 0.6681; neighbours 1 P at 1.54 Å, 2 Fe at 2.14–2.15 Å
O ×8 at 0.1856 0.3214 0.6617; neighbours 1 H at 0.97 Å, 1 P at 1.63 Å, 1 Fe at 2.22 Å
O ×8 at 0.0482 0.3308 0.6181; neighbours 1 P at 1.50 Å, 1 Fe at 2.11 Å
O ×8 at 0.0773 0.2723 0.4243; neighbours 1 P at 1.51 Å, 1 Fe at 2.12 Å
Volume 173.3 Å³ per formula unit, formation energy -27.93 eV per formula unit

---

FeH6PNO5
Space group Pc (No. 7), 56 atoms in the conventional cell
Cell: a = 4.779 Å, b = 17.571 Å, c = 7.374 Å, β = 130.26 °
Fe ×2 at 0.9943 0.2384 0.4972; neighbours 6 O at 2.02–2.35 Å
Fe ×2 at 0.9991 0.7383 0.5017; neighbours 6 O at 2.02–2.34 Å
P ×2 at 0.4370 0.3479 0.5057; neighbours 4 O at 1.51–1.56 Å
P ×2 at 0.4251 0.8478 0.4937; neighbours 4 O at 1.51–1.56 Å
H ×2 at 0.6871 0.4814 0.5015; neighbours 1 N at 1.04 Å
H ×2 at 0.6842 0.9813 0.4980; neighbours 1 N at 1.04 Å
H ×2 at 0.0450 0.4784 0.5033; neighbours 1 N at 1.04 Å
H ×2 at 0.0385 0.9784 0.4962; neighbours 1 N at 1.04 Å
H ×2 at 0.7522 0.5520 0.3776; neighbours 1 N at 1.02 Å
H ×2 at 0.6961 0.0414 0.3251; neighbours 1 N at 1.03 Å
H ×2 at 0.0453 0.5412 0.6753; neighbours 1 N at 1.03 Å
H ×2 at 0.9974 0.0516 0.6230; neighbours 1 N at 1.02 Å
H ×2 at 0.3308 0.6526 0.3851; neighbours 1 O at 0.97 Å
H ×2 at 0.2462 0.1489 0.3442; neighbours 1 O at 0.97 Å
H ×2 at 0.5535 0.6483 0.6579; neighbours 1 O at 0.97 Å
H ×2 at 0.5595 0.1524 0.6177; neighbours 1 O at 0.97 Å
N ×2 at 0.8810 0.5136 0.5135; neighbours 4 H at 1.02–1.04 Å
N ×2 at 0.8544 0.0135 0.4865; neighbours 4 H at 1.02–1.04 Å
O ×2 at 0.7461 0.3352 0.5013; neighbours 1 P at 1.51 Å, 1 Fe at 2.09 Å
O ×2 at 0.7416 0.8350 0.4969; neighbours 1 P at 1.51 Å, 1 Fe at 2.08 Å
O ×2 at 0.3592 0.4333 0.4909; neighbours 1 P at 1.53 Å
O ×2 at 0.3767 0.9332 0.5080; neighbours 1 P at 1.53 Å
O ×2 at 0.3079 0.6434 0.5052; neighbours 2 H at 0.97 Å, 1 Fe at 2.22 Å
O ×2 at 0.2975 0.1435 0.4943; neighbours 2 H at 0.97 Å, 1 Fe at 2.22 Å
O ×2 at 0.0832 0.3048 0.2987; neighbours 1 P at 1.56 Å, 2 Fe at 2.10–2.12 Å
O ×2 at 0.0600 0.8137 0.2668; neighbours 1 P at 1.56 Å, 2 Fe at 2.02–2.34 Å
O ×2 at 0.5265 0.3139 0.7333; neighbours 1 P at 1.56 Å, 2 Fe at 2.02–2.35 Å
O ×2 at 0.4850 0.8049 0.7012; neighbours 1 P at 1.56 Å, 2 Fe at 2.10–2.12 Å
Volume 118.1 Å³ per formula unit, formation energy -19.28 eV per formula unit

---

Fe2H4P2NO8
Space group C2/c (No. 15), 272 atoms in the conventional cell
Cell: a = 19.906 Å, b = 14.691 Å, c = 9.931 Å, β = 119.12 °
Fe ×8 at 0.5755 0.5658 0.0897; neighbours 6 O at 2.02–2.23 Å
Fe ×8 at 0.1715 0.1894 0.3973; neighbours 6 O at 2.07–2.19 Å
Fe ×4 at 0.0000 0.3208 0.2500; neighbours 6 O at 1.99–2.03 Å
Fe ×4 at 0.0000 0.1953 0.7500; neighbours 6 O at 1.99–2.06 Å
Fe ×8 at 0.7492 0.4380 0.2455; neighbours 6 O at 1.94–2.06 Å
P ×8 at 0.6443 0.5395 0.9104; neighbours 4 O at 1.52–1.55 Å
P ×8 at 0.0832 0.1671 0.5394; neighbours 4 O at 1.52–1.55 Å
P ×8 at 0.1669 0.4135 0.4658; neighbours 4 O at 1.53–1.54 Å
P ×8 at 0.1046 0.2925 0.0808; neighbours 4 O at 1.52–1.55 Å
H ×8 at 0.1609 0.2808 0.7988; neighbours 1 N at 1.03 Å
H ×8 at 0.2124 0.3595 0.7631; neighbours 1 N at 1.03 Å
H ×8 at 0.2346 0.3402 0.9446; neighbours 1 N at 1.03 Å
H ×8 at 0.2510 0.2590 0.8425; neighbours 1 N at 1.03 Å
H ×8 at 0.9442 0.5825 0.4393; neighbours 1 N at 1.03 Å
H ×8 at 0.9910 0.5230 0.3657; neighbours 1 N at 1.02 Å
H ×8 at 0.9489 0.6218 0.2867; neighbours 1 N at 1.02 Å
H ×8 at 0.8948 0.5276 0.2674; neighbours 1 N at 1.04 Å
N ×8 at 0.2143 0.3098 0.8382; neighbours 4 H at 1.03 Å
N ×8 at 0.9447 0.5638 0.3394; neighbours 4 H at 1.02–1.04 Å
O ×8 at 0.6761 0.5270 0.0864; neighbours 1 P at 1.55 Å, 2 Fe at 2.02–2.10 Å
O ×8 at 0.0702 0.0934 0.8680; neighbours 1 P at 1.54 Å, 2 Fe at 1.99–2.19 Å
O ×8 at 0.6274 0.4478 0.8262; neighbours 1 P at 1.53 Å, 2 Fe at 2.07–2.18 Å
O ×8 at 0.7002 0.5932 0.8785; neighbours 1 P at 1.52 Å, 1 Fe at 2.04 Å
O ×8 at 0.6707 0.6527 0.6019; neighbours 1 P at 1.55 Å, 2 Fe at 2.02–2.11 Å
O ×8 at 0.0617 0.2197 0.3896; neighbours 1 P at 1.54 Å, 2 Fe at 1.99–2.19 Å
O ×8 at 0.0400 0.0761 0.5056; neighbours 1 P at 1.54 Å, 2 Fe at 2.02–2.23 Å
O ×8 at 0.0683 0.2218 0.6521; neighbours 1 P at 1.52 Å, 1 Fe at 2.06 Å
O ×8 at 0.2058 0.3195 0.4915; neighbours 1 P at 1.54 Å, 2 Fe at 2.09–2.14 Å
O ×8 at 0.1991 0.4572 0.6252; neighbours 1 P at 1.53 Å, 1 Fe at 1.95 Å
O ×8 at 0.0790 0.4092 0.4014; neighbours 1 P at 1.54 Å, 1 Fe at 2.03 Å
O ×8 at 0.1850 0.4683 0.3565; neighbours 1 P at 1.53 Å, 1 Fe at 2.06 Å
O ×8 at 0.1215 0.1976 0.1596; neighbours 1 P at 1.55 Å, 2 Fe at 2.07–2.11 Å
O ×8 at 0.1828 0.3387 0.1390; neighbours 1 P at 1.53 Å, 1 Fe at 1.94 Å
O ×8 at 0.0526 0.3455 0.1253; neighbours 1 P at 1.52 Å, 1 Fe at 2.00 Å
O ×8 at 0.0689 0.2856 0.9051; neighbours 1 P at 1.53 Å, 1 Fe at 1.99 Å
Volume 158.6 Å³ per formula unit, formation energy -29.61 eV per formula unit

---

Fe2H9P2NO11
Space group P2_1/c (No. 14), 100 atoms in the conventional cell
Cell: a = 9.777 Å, b = 9.649 Å, c = 12.194 Å, β = 128.07 °
Fe ×4 at 0.2092 0.2645 0.3116; neighbours 6 O at 1.93–2.13 Å
Fe ×4 at 0.5150 0.0455 0.6289; neighbours 6 O at 1.93–2.15 Å
P ×4 at 0.3360 0.3213 0.6283; neighbours 4 O at 1.52–1.55 Å
P ×4 at 0.1507 0.9599 0.3550; neighbours 4 O at 1.51–1.55 Å
H ×4 at 0.8276 0.3427 0.6012; neighbours 1 O at 0.97 Å
H ×4 at 0.6831 0.4070 0.4570; neighbours 1 O at 0.97 Å
H ×4 at 0.8264 0.2240 0.8310; neighbours 1 N at 1.03 Å
H ×4 at 0.9975 0.2719 0.9941; neighbours 1 N at 1.03 Å
H ×4 at 0.4177 0.4713 0.3134; neighbours 1 O at 0.97 Å
H ×4 at 0.6615 0.4786 0.6114; neighbours 1 O at 0.98 Å
H ×4 at 0.8130 0.3644 0.9085; neighbours 1 N at 1.03 Å
H ×4 at 0.9386 0.3634 0.8561; neighbours 1 N at 1.03 Å
H ×4 at 0.5346 0.2964 0.9716; neighbours 1 O at 0.98 Å
N ×4 at 0.8919 0.3064 0.8976; neighbours 4 H at 1.03 Å
O ×4 at 0.7026 0.3526 0.5326; neighbours 2 H at 0.97 Å
O ×4 at 0.7240 0.4775 0.9848; neighbours 1 P at 1.55 Å, 1 Fe at 1.95 Å
O ×4 at 0.3388 0.4470 0.3339; neighbours 2 H at 0.97 Å, 1 Fe at 2.09 Å
O ×4 at 0.4856 0.2822 0.1930; neighbours 1 P at 1.53 Å, 1 Fe at 1.93 Å
O ×4 at 0.2346 0.3342 0.4717; neighbours 1 P at 1.52 Å, 1 Fe at 1.93 Å
O ×4 at 0.0692 0.3986 0.7879; neighbours 1 P at 1.54 Å, 1 Fe at 1.99 Å
O ×4 at 0.2082 0.2797 0.6553; neighbours 1 P at 1.53 Å, 1 Fe at 1.95 Å
O ×4 at 0.4378 0.3592 0.9394; neighbours 1 H at 0.98 Å, 3 Fe at 2.13 Å
O ×4 at 0.4158 0.4647 0.6948; neighbours 1 P at 1.55 Å, 1 Fe at 1.97 Å
O ×4 at 0.9880 0.3582 0.1784; neighbours 1 P at 1.51 Å, 1 Fe at 1.95 Å
O ×4 at 0.7500 0.4059 0.1967; neighbours 1 P at 1.54 Å, 1 Fe at 1.96 Å
Volume 226.4 Å³ per formula unit, formation energy -39.23 eV per formula unit

---

FeH5P3NO10
Space group Cc (No. 9), 80 atoms in the conventional cell
Cell: a = 12.045 Å, b = 8.426 Å, c = 9.326 Å, β = 111.88 °
Fe ×4 at 0.7511 0.2535 0.4869; neighbours 6 O at 1.95–2.01 Å
P ×4 at 0.7063 0.5713 0.2812; neighbours 4 O at 1.50–1.62 Å
P ×4 at 0.2927 0.5622 0.1930; neighbours 4 O at 1.49–1.60 Å
P ×4 at 0.0010 0.8709 0.2331; neighbours 4 O at 1.49–1.58 Å
H ×4 at 0.0562 0.6520 0.8089; neighbours 1 N at 1.04 Å
H ×4 at 0.9332 0.5810 0.8369; neighbours 1 N at 1.03 Å
H ×4 at 0.0407 0.5434 0.3340; neighbours 1 N at 1.02 Å
H ×4 at 0.9499 0.4554 0.1736; neighbours 1 N at 1.02 Å
H ×4 at 0.7652 0.2387 0.0103; neighbours 1 O at 1.02 Å
N ×4 at 0.9958 0.4407 0.2890; neighbours 4 H at 1.02–1.04 Å
O ×4 at 0.5821 0.4829 0.1802; neighbours 2 P at 1.56–1.62 Å
O ×4 at 0.4193 0.4820 0.2890; neighbours 2 P at 1.58–1.60 Å
O ×4 at 0.7867 0.4459 0.3881; neighbours 1 P at 1.53 Å, 1 Fe at 1.99 Å
O ×4 at 0.2141 0.4432 0.0809; neighbours 1 P at 1.50 Å, 1 Fe at 2.00 Å
O ×4 at 0.1732 0.2046 0.3640; neighbours 1 P at 1.50 Å
O ×4 at 0.8297 0.2005 0.1112; neighbours 1 H at 1.02 Å, 1 P at 1.55 Å
O ×4 at 0.7581 0.6187 0.1639; neighbours 1 P at 1.50 Å, 1 Fe at 1.95 Å
O ×4 at 0.2439 0.6175 0.3093; neighbours 1 P at 1.49 Å, 1 Fe at 1.99 Å
O ×4 at 0.0741 0.7773 0.3729; neighbours 1 P at 1.50 Å, 1 Fe at 2.01 Å
O ×4 at 0.9270 0.7787 0.0934; neighbours 1 P at 1.49 Å, 1 Fe at 2.00 Å
Volume 219.6 Å³ per formula unit, formation energy -36.20 eV per formula unit